Relaxed crystal structures (computed, ±0.05 eV per atom)

CaCoBiO5
Space group Pbca (No. 61), 64 atoms in the conventional cell
Cell: a = 5.399 Å, b = 15.085 Å, c = 11.153 Å
Ca ×8 at 0.5030 0.5506 0.3588; neighbours 7 O at 2.35–2.43 Å
Co ×8 at 0.9778 0.3987 0.4064; neighbours 4 O at 1.66–1.74 Å
Bi ×8 at 0.9613 0.7679 0.8500; neighbours 5 O at 2.11–2.49 Å
O ×8 at 0.9671 0.2938 0.3474; neighbours 1 Co at 1.71 Å, 2 Bi at 2.42–2.49 Å
O ×8 at 0.3126 0.9232 0.0493; neighbours 1 Co at 1.68 Å, 2 Ca at 2.39 Å
O ×8 at 0.2396 0.8479 0.7627; neighbours 2 Bi at 2.11–2.16 Å, 2 Ca at 2.35–2.41 Å
O ×8 at 0.6236 0.4720 0.1800; neighbours 1 Co at 1.66 Å, 2 Ca at 2.41 Å
O ×8 at 0.1575 0.1197 0.0330; neighbours 1 Co at 1.74 Å, 1 Bi at 2.23 Å, 1 Ca at 2.43 Å
Volume 113.5 Å³ per formula unit, formation energy -11.76 eV per formula unit

---

Tm6Ti4Al43
Space group P6_3/mcm (No. 193), 106 atoms in the conventional cell
Cell: a = 10.975 Å, c = 17.657 Å
Tm ×12 at 0.0000 0.4707 0.0962; neighbours 15 Al at 3.04–3.47 Å, 1 Tm at 3.46 Å, 1 Ti at 3.48 Å
Ti ×2 at 0.0000 0.0000 0.0000; neighbours 12 Al at 2.67–2.84 Å
Ti ×6 at 0.0000 0.2731 0.2500; neighbours 10 Al at 2.60–2.71 Å, 2 Tm at 3.48 Å
Al ×12 at 0.5954 0.4468 0.2500; neighbours 1 Ti at 2.66 Å, 7 Al at 2.74–2.83 Å, 2 Tm at 3.06 Å
Al ×12 at 0.0000 0.8442 0.6164; neighbours 2 Ti at 2.67 Å, 9 Al at 2.72–2.96 Å, 1 Tm at 3.47 Å
Al ×12 at 0.4947 0.2474 0.0000; neighbours 6 Al at 2.72–2.83 Å, 4 Tm at 3.10–3.38 Å
Al ×6 at 0.0000 0.8533 0.2500; neighbours 2 Ti at 2.60 Å, 10 Al at 2.79–2.89 Å
Al ×8 at 0.6667 0.3333 0.1254; neighbours 9 Al at 2.71–2.83 Å, 3 Tm at 3.23 Å
Al ×12 at 0.0000 0.7453 0.0290; neighbours 9 Al at 2.72–2.98 Å, 1 Ti at 2.84 Å, 2 Tm at 3.24 Å
Al ×24 at 0.3937 0.2350 0.1630; neighbours 7 Al at 2.71–3.02 Å, 1 Ti at 2.71 Å, 2 Tm at 3.04–3.31 Å
Volume 921.0 Å³ per formula unit, formation energy -18.45 eV per formula unit

---

CuSeO5
Space group P2_12_12_1 (No. 19), 28 atoms in the conventional cell
Cell: a = 5.660 Å, b = 6.221 Å, c = 10.797 Å
Cu ×4 at 0.3671 0.0651 0.0645; neighbours 4 O at 1.76–1.86 Å
Se ×4 at 0.3031 0.1968 0.3400; neighbours 4 O at 1.59–1.68 Å
O ×4 at 0.2707 0.0390 0.9028; neighbours 1 Se at 1.67 Å, 1 Cu at 1.84 Å
O ×4 at 0.5018 0.7932 0.0595; neighbours 1 Se at 1.66 Å, 1 Cu at 1.86 Å
O ×4 at 0.4717 0.1141 0.2216; neighbours 1 Se at 1.68 Å, 1 Cu at 1.82 Å
O ×4 at 0.2335 0.3197 0.0553; neighbours 1 Cu at 1.76 Å
O ×4 at 0.0907 0.3495 0.3005; neighbours 1 Se at 1.59 Å
Volume 95.0 Å³ per formula unit, formation energy -2.15 eV per formula unit

---

RbTaB2O6
Space group Pmn2_1 (No. 31), 20 atoms in the conventional cell
Cell: a = 7.439 Å, b = 3.913 Å, c = 9.427 Å
Rb ×2 at 0.0000 0.4485 0.8947; neighbours 10 O at 2.95–3.63 Å
Ta ×2 at 0.0000 0.1716 0.4972; neighbours 6 O at 1.82–2.09 Å
B ×4 at 0.3342 0.0161 0.7099; neighbours 3 O at 1.35–1.40 Å
O ×4 at 0.1828 0.1192 0.3411; neighbours 1 B at 1.35 Å, 1 Ta at 2.01 Å, 2 Rb at 2.95–3.28 Å
O ×2 at 0.0000 0.9543 0.1415; neighbours 2 B at 1.40 Å, 2 Rb at 3.03–3.05 Å
O ×2 at 0.0000 0.6380 0.4956; neighbours 2 Ta at 1.82–2.09 Å
O ×4 at 0.1903 0.1383 0.6382; neighbours 1 B at 1.35 Å, 1 Ta at 1.95 Å, 2 Rb at 3.05–3.63 Å
Volume 137.2 Å³ per formula unit, formation energy -28.37 eV per formula unit

---

K2MgFe2S4
Space group P1 (No. 1), 9 atoms in the conventional cell
Cell: a = 6.195 Å, b = 6.630 Å, c = 6.647 Å, α = 107.48 °, β = 109.78 °, γ = 108.97 °
K ×1 at 0.2513 0.5976 0.3912; neighbours 6 S at 3.06–3.57 Å
K ×1 at 0.7492 0.3631 0.6474; neighbours 6 S at 3.22–3.42 Å
Mg ×1 at 0.7513 0.7485 0.2547; neighbours 4 S at 2.43 Å
Fe ×1 at 0.7469 0.0124 0.9875; neighbours 4 S at 2.33–2.40 Å
Fe ×1 at 0.2485 0.0098 0.9876; neighbours 4 S at 2.35–2.38 Å
S ×1 at 0.6546 0.3295 0.1029; neighbours 2 Fe at 2.33–2.38 Å, 1 Mg at 2.43 Å, 3 K at 3.06–3.39 Å
S ×1 at 0.8467 0.9105 0.6725; neighbours 2 Fe at 2.35–2.37 Å, 1 Mg at 2.43 Å, 3 K at 3.07–3.42 Å
S ×1 at 0.1298 0.0549 0.2919; neighbours 2 Fe at 2.35–2.40 Å, 1 Mg at 2.43 Å, 3 K at 3.22–3.54 Å
S ×1 at 0.3717 0.7038 0.9342; neighbours 2 Fe at 2.36 Å, 1 Mg at 2.44 Å, 3 K at 3.22–3.57 Å
Volume 215.6 Å³ per formula unit, formation energy -9.37 eV per formula unit

---

H5NF2
Space group Pmna (No. 53), 32 atoms in the conventional cell
Cell: a = 8.303 Å, b = 3.550 Å, c = 8.132 Å
H ×8 at 0.8412 0.3680 0.2944; neighbours 1 N at 1.03 Å
H ×8 at 0.7066 0.7019 0.3430; neighbours 1 N at 1.03 Å
H ×2 at 0.5000 0.0000 0.5000
H ×2 at 0.0000 0.0000 0.5000
N ×4 at 0.2500 0.5349 0.2500; neighbours 4 H at 1.03 Å
F ×4 at 0.8638 0.0000 0.0000
F ×4 at 0.5000 0.0787 0.1348
Volume 59.9 Å³ per formula unit, formation energy -9.14 eV per formula unit


Relaxed crystal structures (±5 kJ/mol per atom)

### Ba2CoN2
Space group I4/mmm (No. 139), 10 atoms in the conventional cell
Cell: a = 4.070 Å, c = 12.788 Å
Ba ×4 at 0.5000 0.5000 0.1438; neighbours 5 N at 2.82–2.88 Å
Co ×2 at 0.0000 0.0000 0.0000; neighbours 2 N at 1.74 Å
N ×4 at 0.0000 0.0000 0.1358; neighbours 1 Co at 1.74 Å, 5 Ba at 2.82–2.88 Å
Volume 105.9 Å³ per formula unit, formation energy -227 kJ/mol
Same arrangement of atoms: Ba2MnN2, Rb2NiO2, Sr2CoN2, Cs2NiO2

---

### CePdSb
Space group P6_3mc (No. 186), 6 atoms in the conventional cell
Cell: a = 4.571 Å, c = 7.929 Å
Ce ×2 at 0.0000 0.0000 0.4979; neighbours 6 Pd at 3.17–3.44 Å, 6 Sb at 3.24–3.36 Å, 8 Ce at 3.96–4.57 Å
Sb ×2 at 0.3333 0.6667 0.2346; neighbours 3 Pd at 2.66 Å, 6 Ce at 3.24–3.36 Å
Pd ×2 at 0.3333 0.6667 0.7764; neighbours 3 Sb at 2.66 Å, 6 Ce at 3.17–3.44 Å
Volume 71.7 Å³ per formula unit, formation energy -365 kJ/mol
Same arrangement of atoms: PrPtSb, CeAgGe, EuAuBi, GdCuGe

---

### KFeO2
Space group P-1 (No. 2), 8 atoms in the conventional cell
Cell: a = 3.146 Å, b = 6.682 Å, c = 6.711 Å, α = 97.11 °, β = 103.54 °, γ = 103.31 °
K ×2 at 0.4984 0.3361 0.6673; neighbours 6 O at 2.55–2.93 Å
Fe ×2 at 0.1554 0.1548 0.1593; neighbours 4 O at 1.88–1.90 Å, 1 Fe at 2.61 Å
O ×2 at 0.9979 0.8621 0.1311; neighbours 2 Fe at 1.88 Å, 2 K at 2.55 Å
O ×2 at 0.2173 0.7180 0.7107; neighbours 2 Fe at 1.90 Å, 4 K at 2.89–2.93 Å
Volume 65.5 Å³ per formula unit, formation energy -648 kJ/mol

---

### WMn3B4
Space group Pm (No. 6), 8 atoms in the conventional cell
Cell: a = 4.270 Å, b = 2.993 Å, c = 5.663 Å, β = 90.21 °
Mn ×1 at 0.8781 0.0000 0.1737; neighbours 7 B at 2.20–2.29 Å, 8 Mn at 2.67–2.99 Å, 2 W at 3.02–3.04 Å
Mn ×1 at 0.3763 0.5000 0.3217; neighbours 7 B at 2.16–2.37 Å, 2 W at 2.71 Å, 8 Mn at 2.73–3.08 Å
Mn ×1 at 0.1171 0.5000 0.8280; neighbours 7 B at 2.23–2.36 Å, 6 Mn at 2.67–3.08 Å, 4 W at 2.73–2.77 Å
B ×1 at 0.1181 0.0000 0.5273; neighbours 2 B at 1.80 Å, 5 Mn at 2.20–2.27 Å, 2 W at 2.28–2.31 Å
B ×1 at 0.3832 0.0000 0.0400; neighbours 2 B at 1.80 Å, 6 Mn at 2.19–2.29 Å, 1 W at 2.31 Å
B ×1 at 0.9031 0.5000 0.4575; neighbours 2 B at 1.80 Å, 5 Mn at 2.16–2.37 Å, 2 W at 2.28 Å
B ×1 at 0.6016 0.5000 0.9769; neighbours 2 B at 1.80 Å, 5 Mn at 2.18–2.36 Å, 2 W at 2.27 Å
W ×1 at 0.6225 0.0000 0.6749; neighbours 7 B at 2.27–2.31 Å, 8 Mn at 2.71–3.04 Å, 2 W at 2.99 Å
Volume 72.4 Å³ per formula unit, formation energy -309 kJ/mol

---

### Be3Mn2N2F12
Space group P2_12_12_1 (No. 19), 76 atoms in the conventional cell
Cell: a = 9.663 Å, b = 9.728 Å, c = 10.069 Å
Mn ×4 at 0.4138 0.4122 0.4172; neighbours 6 F at 1.85–2.05 Å
Mn ×4 at 0.1424 0.1373 0.1455; neighbours 6 F at 1.84–2.05 Å
Be ×4 at 0.5417 0.7269 0.3735; neighbours 4 F at 1.50–1.59 Å
Be ×4 at 0.7315 0.3753 0.5419; neighbours 4 F at 1.51–1.57 Å
Be ×4 at 0.3736 0.5499 0.7322; neighbours 4 F at 1.50–1.57 Å
N ×4 at 0.7193 0.7235 0.7132
N ×4 at 0.9319 0.9359 0.9236
F ×4 at 0.7021 0.7300 0.4099; neighbours 1 Be at 1.59 Å, 1 Mn at 1.84 Å
F ×4 at 0.7429 0.4206 0.6845; neighbours 1 Be at 1.51 Å, 1 Mn at 2.05 Å
F ×4 at 0.4143 0.7054 0.7413; neighbours 1 Be at 1.57 Å, 1 Mn at 1.89 Å
F ×4 at 0.2586 0.4706 0.3204; neighbours 1 Be at 1.57 Å, 1 Mn at 1.88 Å
F ×4 at 0.4766 0.2994 0.2577; neighbours 1 Be at 1.51 Å, 1 Mn at 2.04 Å
F ×4 at 0.3143 0.2619 0.4800; neighbours 1 Be at 1.57 Å, 1 Mn at 1.86 Å
F ×4 at 0.9623 0.7102 0.5134; neighbours 1 Be at 1.50 Å, 1 Mn at 2.02 Å
F ×4 at 0.7052 0.5188 0.9440; neighbours 1 Be at 1.55 Å, 1 Mn at 1.87 Å
F ×4 at 0.5114 0.9605 0.7010; neighbours 1 Be at 1.56 Å, 1 Mn at 1.85 Å
F ×4 at 0.5058 0.5679 0.3608; neighbours 1 Be at 1.59 Å, 1 Mn at 1.85 Å
F ×4 at 0.5758 0.3530 0.5043; neighbours 1 Be at 1.57 Å, 1 Mn at 1.88 Å
F ×4 at 0.3554 0.5093 0.5892; neighbours 1 Be at 1.50 Å, 1 Mn at 2.05 Å
Volume 236.6 Å³ per formula unit, formation energy -4186 kJ/mol

---

### Lu2SiO5
Space group C2/c (No. 15), 64 atoms in the conventional cell
Cell: a = 14.232 Å, b = 6.619 Å, c = 10.196 Å, β = 122.23 °
Lu ×8 at 0.1407 0.3773 0.8365; neighbours 7 O at 2.15–3.09 Å
Lu ×8 at 0.0367 0.2564 0.4662; neighbours 7 O at 2.15–2.59 Å
Si ×8 at 0.3176 0.5917 0.1934; neighbours 4 O at 1.61–1.64 Å
O ×8 at 0.0179 0.4035 0.8977; neighbours 4 Lu at 2.15–2.33 Å
O ×8 at 0.7982 0.9284 0.0628; neighbours 1 Si at 1.62 Å, 2 Lu at 2.22 Å
O ×8 at 0.2017 0.6497 0.1763; neighbours 1 Si at 1.61 Å, 2 Lu at 2.23–2.26 Å
O ×8 at 0.9110 0.9935 0.8632; neighbours 1 Si at 1.62 Å, 3 Lu at 2.24–3.09 Å
O ×8 at 0.8806 0.7112 0.6768; neighbours 1 Si at 1.64 Å, 3 Lu at 2.23–2.59 Å
Volume 101.6 Å³ per formula unit, formation energy -2901 kJ/mol